# Mg14LaX in P-6m2 (No. 187): X = Ti, Mn, Fe, Co and Ni (computed, from a machine-learned potential, ±0.05 eV per atom)

| compound | a (Å) | c (Å) | volume per formula unit (Å³) | X–Mg distance (Å) | energy of formation (eV per formula unit) |
| --- | --- | --- | --- | --- | --- |
| Mg14LaTi | 6.531 | 10.215 | 377.3 | 3.06 | 1.04 |
| Mg14LaMn | 6.519 | 10.280 | 378.3 | 3.08 | 0.70 |
| Mg14LaFe | 6.479 | 10.213 | 371.3 | 3.00 | 1.52 |
| Mg14LaCo | 6.463 | 10.174 | 368.0 | 2.95 | 1.33 |
| Mg14LaNi | 6.435 | 10.196 | 365.6 | 2.93 | 0.79 |


# Mg14ZMo in P-6m2 (No. 187): Z = Ti, Mn, Co and Ni (±5 kJ/mol per atom)

{"compound": "Mg14TiMo", "a (Å)": "6.267", "c (Å)": "9.909", "Z–Mg distance (Å)": "3.07", "formation energy from the elements (kJ/mol)": "250"}
{"compound": "Mg14MnMo", "a (Å)": "6.245", "c (Å)": "9.960", "Z–Mg distance (Å)": "3.08", "formation energy from the elements (kJ/mol)": "211"}
{"compound": "Mg14CoMo", "a (Å)": "6.185", "c (Å)": "9.810", "Z–Mg distance (Å)": "2.96", "formation energy from the elements (kJ/mol)": "254"}
{"compound": "Mg14NiMo", "a (Å)": "6.179", "c (Å)": "9.782", "Z–Mg distance (Å)": "2.94", "formation energy from the elements (kJ/mol)": "195"}


# Mg14ZSi in P-6m2 (No. 187): Z = Ti, V, Mn, Fe, Ni and Zn (±0.05 eV/atom)

compound,a (Å),c (Å),formation energy (eV/atom)
Mg14TiSi,6.267,10.013,0.055
Mg14VSi,6.252,9.969,0.093
Mg14MnSi,6.255,10.031,0.049
Mg14FeSi,6.217,9.918,0.088
Mg14NiSi,6.203,9.833,0.042
Mg14ZnSi,6.236,10.090,0.029